RRhSn, R = Tb, Dy, Ho and Yb, space group P-62m (No. 189) (computed, machine-learned potential, ±5 kJ/mol per atom)

TbRhSn: a 7.495 Å; c 3.798 Å; R–Rh distance 2.96 Å; formation energy from the elements −284 kJ/mol. DyRhSn: a 7.508 Å; c 3.752 Å; R–Rh distance 2.95 Å; formation energy from the elements −286 kJ/mol. HoRhSn: a 7.526 Å; c 3.705 Å; R–Rh distance 2.95 Å; formation energy from the elements −288 kJ/mol. YbRhSn: a 7.464 Å; c 3.721 Å; R–Rh distance 2.94 Å; formation energy from the elements −226 kJ/mol.

---

XRhZn, X = Sm, Gd, Tb, Dy, Ho, Er, Tm and Lu, space group Pnma (No. 62)

| compound | a (Å) | b (Å) | c (Å) | X–Rh distance (Å) | formation energy from the elements (kJ/mol) |
| --- | --- | --- | --- | --- | --- |
| SmRhZn | 6.951 | 4.064 | 8.102 | 2.92 | -198 |
| GdRhZn | 6.924 | 4.047 | 8.080 | 2.91 | -199 |
| TbRhZn | 6.882 | 4.021 | 8.070 | 2.89 | -205 |
| DyRhZn | 6.845 | 4.011 | 8.049 | 2.87 | -209 |
| HoRhZn | 6.816 | 4.010 | 8.024 | 2.86 | -212 |
| ErRhZn | 6.795 | 4.000 | 8.012 | 2.86 | -213 |
| TmRhZn | 6.777 | 3.988 | 8.004 | 2.85 | -213 |
| LuRhZn | 6.749 | 3.951 | 8.004 | 2.83 | -211 |

---

ARu2, A = Nd, Sm, Tb, Dy, Ho, Er, Tm and Lu, space group P6_3/mmc (No. 194) (±1.2 kcal/mol per atom)

compound,a (Å),c (Å),volume per formula unit (Å³),A–Ru distance (Å),formation energy from the elements (kcal/mol)
NdRu2,5.283,8.983,54.3,3.11,-11
SmRu2,5.269,8.906,53.5,3.10,-14
TbRu2,5.247,8.823,52.6,3.08,-18
DyRu2,5.237,8.795,52.2,3.08,-19
HoRu2,5.228,8.768,51.9,3.07,-21
ErRu2,5.219,8.743,51.6,3.06,-22
TmRu2,5.213,8.721,51.3,3.06,-22
LuRu2,5.196,8.680,50.7,3.05,-24

---

MRuB4, M = Gd, Tb, Dy, Ho, Er and Lu, space group Pbam (No. 55) (±5 kJ/mol per atom)

compound,a (Å),b (Å),c (Å),M–B distance (Å),energy of formation (kJ/mol)
GdRuB4,5.964,11.544,3.558,2.65,-369
TbRuB4,5.944,11.503,3.542,2.63,-381
DyRuB4,5.931,11.476,3.529,2.62,-387
HoRuB4,5.920,11.452,3.521,2.61,-393
ErRuB4,5.910,11.430,3.511,2.61,-396
LuRuB4,5.885,11.374,3.493,2.59,-390

---

RRuGa3, R = Gd, Tb, Dy, Ho and Tm, space group Pm-3m (No. 221) (±1.2 kcal/mol per atom)

compound: GdRuGa3, TbRuGa3, DyRuGa3, HoRuGa3, TmRuGa3
a (Å): 6.389, 6.364, 6.350, 6.338, 6.315
volume per formula unit (Å³): 86.9, 85.9, 85.3, 84.9, 84.0
energy of formation (kcal/mol): -73, -76, -76, -76, -75

---

LRuGe, L = Sm, Gd, Tb, Dy, Ho, Er, Tm and Lu, space group Pnma (No. 62) (±0.05 eV per atom)

| compound | a (Å) | b (Å) | c (Å) | volume per formula unit (Å³) | formation energy (eV per formula unit) |
| --- | --- | --- | --- | --- | --- |
| SmRuGe | 7.178 | 4.455 | 7.086 | 56.6 | -2.20 |
| GdRuGe | 7.088 | 4.418 | 7.166 | 56.1 | -2.19 |
| TbRuGe | 7.034 | 4.395 | 7.169 | 55.4 | -2.27 |
| DyRuGe | 7.000 | 4.374 | 7.169 | 54.9 | -2.31 |
| HoRuGe | 6.964 | 4.360 | 7.170 | 54.4 | -2.35 |
| ErRuGe | 6.929 | 4.339 | 7.185 | 54.0 | -2.36 |
| TmRuGe | 6.906 | 4.321 | 7.194 | 53.7 | -2.34 |
| LuRuGe | 6.849 | 4.280 | 7.223 | 52.9 | -2.30 |